## Crystal structures (calculated, from a machine-learned potential, ±0.05 eV/atom)

### LiHg2In
Space group Pmm2 (No. 25), 4 atoms in the conventional cell
Cell: a = 3.387 Å, b = 4.735 Å, c = 5.174 Å
Li ×1 at 0.0000 0.5000 0.2823; neighbours 6 Hg at 2.83–3.12 Å, 4 In at 3.05 Å
In ×1 at 0.5000 0.0000 0.4581; neighbours 6 Hg at 2.88–3.20 Å, 4 Li at 3.05 Å, 2 In at 3.39 Å
Hg ×1 at 0.5000 0.5000 0.7763; neighbours 2 In at 2.88 Å, 4 Li at 3.07–3.12 Å, 4 Hg at 3.10 Å
Hg ×1 at 0.0000 0.0000 0.9833; neighbours 2 Li at 2.83 Å, 4 In at 2.98–3.20 Å, 4 Hg at 3.10 Å
Volume 83.0 Å³ per formula unit, formation energy -0.194 eV/atom

---

### Li2HgIn
Space group P4/mmm (No. 123), 4 atoms in the conventional cell
Cell: a = 4.582 Å, c = 3.344 Å
Li ×2 at 0.5000 0.0000 0.0000; neighbours 4 Hg at 2.84 Å, 4 In at 2.84 Å
In ×1 at 0.0000 0.0000 0.5000; neighbours 8 Li at 2.84 Å, 4 Hg at 3.24 Å, 2 In at 3.34 Å
Hg ×1 at 0.5000 0.5000 0.5000; neighbours 8 Li at 2.84 Å, 4 In at 3.24 Å
Volume 70.2 Å³ per formula unit, formation energy -0.361 eV/atom

---

### LiHg2In4O8
Space group F-43m (No. 216), 60 atoms in the conventional cell
Cell: a = 9.485 Å
Li ×4 at 0.0000 0.0000 0.5000; neighbours 4 O at 1.75 Å
In ×16 at 0.3674 0.3674 0.6326; neighbours 6 O at 2.15–2.30 Å
Hg ×4 at 0.7500 0.7500 0.2500; neighbours 4 O at 2.35 Å
Hg ×4 at 0.5000 0.5000 0.0000; neighbours 4 O at 2.31 Å
O ×16 at 0.8933 0.8933 0.3933; neighbours 1 Li at 1.75 Å, 3 In at 2.30 Å, 1 Hg at 2.35 Å
O ×16 at 0.1405 0.1405 0.8595; neighbours 3 In at 2.15 Å, 1 Hg at 2.31 Å
Volume 213.4 Å³ per formula unit, formation energy -1.238 eV/atom